Reaction energies between solids at 0 K (computed)

6 LiI + Sc2Te3 → 3 Li2Te + 2 ScI3
Formation energies (kcal/mol): LiI -65; Sc2Te3 -165; Li2Te -83; ScI3 -120.
ΔE = 3×(-83) + 2×(-120) − 6×(-65) − 1×(-165) = 66 ± 12 kcal/mol

2 CaBr2 + HfSe2 → 2 CaSe + HfBr4
Formation energies (kcal/mol): CaBr2 -161; HfSe2 -106; CaSe -107; HfBr4 -169.
ΔE = 2×(-107) + 1×(-169) − 2×(-161) − 1×(-106) = 45 ± 6 kcal/mol

CaTe + ZnF2 → CaF2 + ZnTe
Formation energies (kcal/mol): CaTe -87; ZnF2 -185; CaF2 -295; ZnTe -28.
ΔE = 1×(-295) + 1×(-28) − 1×(-87) − 1×(-185) = -51 ± 3 kcal/mol

Cs2Se + SrI2 → 2 CsI + SrSe   -51 ± 4 kcal/mol
2 NaI + SrF2 → 2 NaF + SrI2   22 ± 1.2 kcal/mol
3 MgCl2 + 2 NdBr3 → 3 MgBr2 + 2 NdCl3   1 ± 3 kcal/mol
MgI2 + CdCl2 → MgCl2 + CdI2   -21 ± 1 kcal/mol
K2Se + CaBr2 → 2 KBr + CaSe   -43 ± 4 kcal/mol
GdN + LuCl3 → GdCl3 + LuN   -27 ± 5 kcal/mol
6 AgBr + La2Te3 → 3 Ag2Te + 2 LaBr3   -101 ± 12 kcal/mol
3 SrS + 2 NdF3 → 3 SrF2 + Nd2S3   -6 ± 7 kcal/mol

4 LaCl3 + 3 HfI4 → 4 LaI3 + 3 HfCl4   21 ± 5 kcal/mol
3 LiF + GaI3 → 3 LiI + GaF3   32 ± 1.7 kcal/mol
3 SrF2 + La2Se3 → 3 SrSe + 2 LaF3   -5 ± 10 kcal/mol
Li2Te + Rb2O → Li2O + Rb2Te   -64 ± 4 kcal/mol

3 ZrCl4 + Hf3N4 → Zr3N4 + 3 HfCl4   0.10 ± 0.8 eV
4 NdN + 3 HfCl4 → 4 NdCl3 + Hf3N4   -11.54 ± 0.8 eV
4 YCl3 + 3 ZrF4 → 4 YF3 + 3 ZrCl4   -0.77 ± 0.2 eV
3 AgCl + YI3 → 3 AgI + YCl3   -1.98 ± 0.07 eV
Nd2O3 + Lu2Se3 → Nd2Se3 + Lu2O3   -1.58 ± 0.3 eV
Ag2S + MgSe → Ag2Se + MgS   -0.57 ± 0.15 eV